# Relaxed crystal structures (calculated, from a machine-learned potential, ±0.03 eV per atom)

MgTi2S5
Space group Pmmn (No. 59), 16 atoms in the conventional cell, origin choice 2
Cell: a = 3.822 Å, b = 14.791 Å, c = 6.045 Å
Mg ×2 at 0.2500 0.7500 0.4291; neighbours 6 S at 2.69 Å
Ti ×4 at 0.7500 0.6006 0.9503; neighbours 5 S at 2.18–2.51 Å
S ×2 at 0.2500 0.2500 0.8835; neighbours 2 Ti at 2.43 Å, 2 Mg at 2.69 Å
S ×4 at 0.2500 0.5631 0.1579; neighbours 3 Ti at 2.35–2.51 Å
S ×4 at 0.7500 0.8559 0.6060; neighbours 1 Ti at 2.18 Å, 2 Mg at 2.69 Å
Volume 170.9 Å³ per formula unit, formation energy -9.97 eV per formula unit

MgTi2S4
Space group Fd-3m (No. 227), 56 atoms in the conventional cell, origin choice 2
Cell: a = 10.305 Å
Mg ×8 at 0.8750 0.8750 0.8750; neighbours 4 S at 2.39 Å
Ti ×16 at 0.0000 0.0000 0.5000; neighbours 6 S at 2.49 Å
S ×32 at 0.7411 0.7411 0.7411; neighbours 1 Mg at 2.39 Å, 3 Ti at 2.49 Å
Volume 136.8 Å³ per formula unit, formation energy -10.76 eV per formula unit
Same arrangement of atoms: MgV2O4, CdSc2Se4, CdAl2Se4, MnFe2O4

* * *

# Relaxed crystal structures (±0.7 kcal/mol per atom)

MgTi2S4
Space group R3m (No. 160), 21 atoms in the conventional cell
Cell: a = 3.452 Å, c = 35.969 Å
Mg ×3 at 0.0000 0.0000 0.1916
Ti ×3 at 0.6667 0.3333 0.4337
Ti ×3 at 0.6667 0.3333 0.2821
S ×3 at 0.3333 0.6667 0.3969
S ×3 at 0.0000 0.0000 0.3189
S ×3 at 0.0000 0.0000 0.4787
S ×3 at 0.3333 0.6667 0.2369
Volume 123.8 Å³ per formula unit, formation energy -230 kcal/mol

MgTi2S6
Space group Pmm2 (No. 25), 9 atoms in the conventional cell
Cell: a = 3.430 Å, b = 4.949 Å, c = 9.114 Å
Mg ×1 at 0.0000 0.0000 0.9581
Ti ×1 at 0.0000 0.5000 0.6424
Ti ×1 at 0.5000 0.0000 0.3421
S ×2 at 0.0000 0.7486 0.1929
S ×2 at 0.5000 0.7399 0.8093
S ×1 at 0.5000 0.5000 0.4531
S ×1 at 0.0000 0.0000 0.5377
Volume 154.7 Å³ per formula unit, formation energy -233 kcal/mol

MgTi2S4
Space group R-3m (No. 166), 21 atoms in the conventional cell
Cell: a = 3.404 Å, c = 36.532 Å
Mg ×3 at 0.3333 0.6667 0.1667
Ti ×6 at 0.3333 0.6667 0.0780
S ×6 at 0.0000 0.0000 0.2933
S ×6 at 0.6667 0.3333 0.1232
Volume 122.2 Å³ per formula unit, formation energy -232 kcal/mol

MgTi2S4
Space group P-3m1 (No. 164), 7 atoms in the conventional cell
Cell: a = 3.405 Å, c = 12.172 Å
Mg ×1 at 0.0000 0.0000 0.0000
Ti ×2 at 0.3333 0.6667 0.2656
S ×2 at 0.3333 0.6667 0.8705
S ×2 at 0.6667 0.3333 0.3795
Volume 122.3 Å³ per formula unit, formation energy -231 kcal/mol